# Relaxed crystal structure (calculated, ±0.03 eV per atom)

### CdIO
Space group Pca2_1 (No. 29), 24 atoms in the conventional cell
Cell: a = 7.181 Å, b = 10.528 Å, c = 7.026 Å
Cd ×4 at 0.3871 0.7727 0.2022; neighbours 3 O at 2.15–2.43 Å, 2 I at 3.06–3.13 Å
Cd ×4 at 0.8916 0.7344 0.2966; neighbours 3 O at 2.16–2.32 Å, 1 I at 2.81 Å
I ×4 at 0.1021 0.5837 0.0451; neighbours 3 Cd at 2.81–3.13 Å
I ×4 at 0.7174 0.9729 0.4815; neighbours 2 O at 2.10–2.44 Å
O ×4 at 0.1605 0.8445 0.3777; neighbours 1 I at 2.10 Å, 3 Cd at 2.18–2.43 Å
O ×4 at 0.6682 0.7691 0.0970; neighbours 3 Cd at 2.15–2.18 Å, 1 I at 2.44 Å
Volume 66.4 Å³ per formula unit, formation energy -2.19 eV per formula unit